# Crystal structures (calculated, from a machine-learned potential, ±0.05 eV/atom)

### Mo3WTe4Se2S2
Space group P3m1 (No. 156), 12 atoms in the conventional cell
Cell: a = 3.358 Å, c = 35.669 Å
Te ×1 at 0.6667 0.3333 0.7129; neighbours 3 W at 2.69 Å
Te ×1 at 0.0000 0.0000 0.4079; neighbours 3 Mo at 2.69 Å
Te ×1 at 0.0000 0.0000 0.5124; neighbours 3 Mo at 2.69 Å
Te ×1 at 0.6667 0.3333 0.6082; neighbours 3 W at 2.69 Å
Mo ×1 at 0.6667 0.3333 0.1048; neighbours 6 Se at 2.54 Å
Mo ×1 at 0.6667 0.3333 0.4601; neighbours 6 Te at 2.69 Å, 6 Mo at 3.36 Å
Mo ×1 at 0.0000 0.0000 0.2774; neighbours 6 S at 2.45 Å
W ×1 at 0.0000 0.0000 0.6606; neighbours 6 Te at 2.69 Å, 6 W at 3.36 Å
Se ×1 at 0.0000 0.0000 0.0589; neighbours 3 Mo at 2.54 Å
Se ×1 at 0.0000 0.0000 0.1507; neighbours 3 Mo at 2.54 Å
S ×1 at 0.6667 0.3333 0.3195; neighbours 3 Mo at 2.45 Å
S ×1 at 0.6667 0.3333 0.2353; neighbours 3 Mo at 2.45 Å
Volume 348.2 Å³ per formula unit, formation energy -0.468 eV/atom

### MgSm2Nb2O8
Space group C2 (No. 5), 26 atoms in the conventional cell
Cell: a = 6.678 Å, b = 14.831 Å, c = 5.215 Å, β = 129.22 °
Sm ×2 at 0.5000 0.8296 0.0000; neighbours 6 O at 2.27–2.40 Å
Sm ×2 at 0.0000 0.6502 0.5000; neighbours 6 O at 2.25–2.50 Å
Mg ×2 at 0.0000 0.9831 0.5000; neighbours 4 O at 1.96 Å
Nb ×2 at 0.0000 0.8187 0.0000; neighbours 6 O at 1.96–2.28 Å
Nb ×2 at 0.5000 0.6765 0.5000; neighbours 6 O at 2.00–2.20 Å
O ×4 at 0.7604 0.7744 0.5263; neighbours 2 Nb at 2.02–2.20 Å, 2 Sm at 2.28–2.50 Å
O ×4 at 0.7384 0.7136 0.9748; neighbours 2 Nb at 2.00–2.28 Å, 2 Sm at 2.32–2.40 Å
O ×4 at 0.8443 0.9049 0.1135; neighbours 1 Mg at 1.96 Å, 1 Nb at 1.96 Å, 1 Sm at 2.27 Å
O ×4 at 0.7152 0.5780 0.5223; neighbours 1 Mg at 1.96 Å, 1 Nb at 2.00 Å, 1 Sm at 2.25 Å
Volume 200.1 Å³ per formula unit, formation energy -3.050 eV/atom

### HfFeP
Space group Pnma (No. 62), 12 atoms in the conventional cell
Cell: a = 6.221 Å, b = 3.711 Å, c = 7.061 Å
Hf ×4 at 0.0193 0.7500 0.6828; neighbours 6 P at 2.65–3.41 Å, 6 Fe at 2.79–2.91 Å, 6 Hf at 3.19–3.71 Å
Fe ×4 at 0.3518 0.2500 0.5617; neighbours 4 P at 2.29–2.41 Å, 2 Fe at 2.76 Å, 6 Hf at 2.79–2.91 Å
P ×4 at 0.7788 0.7500 0.1171; neighbours 4 Fe at 2.29–2.41 Å, 6 Hf at 2.65–3.41 Å
Volume 40.8 Å³ per formula unit, formation energy -1.085 eV/atom

* * *

### Li2MgZr2H4O4F12
Space group P-1 (No. 2), 25 atoms in the conventional cell
Cell: a = 6.609 Å, b = 7.025 Å, c = 7.332 Å, α = 63.14 °, β = 89.63 °, γ = 72.40 °
Li ×2 at 0.9877 0.5212 0.2919
Mg ×1 at 0.5000 0.0000 0.0000
Zr ×2 at 0.9887 0.9997 0.7443
H ×2 at 0.2365 0.3591 0.0056
H ×2 at 0.3835 0.4495 0.8383
O ×2 at 0.3104 0.3397 0.8965
O ×2 at 0.4177 0.4056 0.3279
F ×2 at 0.9362 0.7035 0.8005
F ×2 at 0.2952 0.9681 0.8335
F ×2 at 0.0409 0.7970 0.0718
F ×2 at 0.6734 0.0930 0.7807
F ×2 at 0.1862 0.9074 0.5515
F ×2 at 0.9516 0.3280 0.5565
Volume 286.0 Å³ per formula unit, formation energy -2.631 eV/atom

### AuCd
Space group Pmma (No. 51), 4 atoms in the conventional cell
Cell: a = 4.776 Å, b = 3.051 Å, c = 4.929 Å
Cd ×2 at 0.2500 0.5000 0.3036
Au ×2 at 0.2500 0.0000 0.8088
Volume 35.9 Å³ per formula unit, formation energy -0.205 eV/atom

### Zr3TiCu2
Space group P4mm (No. 99), 6 atoms in the conventional cell
Cell: a = 3.152 Å, c = 10.993 Å
Zr ×1 at 0.0000 0.0000 0.6525
Zr ×1 at 0.0000 0.0000 0.3308
Zr ×1 at 0.5000 0.5000 0.8517
Ti ×1 at 0.5000 0.5000 0.1528
Cu ×1 at 0.0000 0.0000 0.0207
Cu ×1 at 0.5000 0.5000 0.4915
Volume 109.2 Å³ per formula unit, formation energy -0.106 eV/atom

### GdCu2Si2
Space group I4/mmm (No. 139), 10 atoms in the conventional cell
Cell: a = 3.984 Å, c = 9.912 Å
Gd ×2 at 0.0000 0.0000 0.0000
Cu ×4 at 0.0000 0.5000 0.2500
Si ×4 at 0.5000 0.5000 0.1185
Volume 78.7 Å³ per formula unit, formation energy -0.611 eV/atom

### Pr3WCl3O6
Space group P6_3/m (No. 176), 26 atoms in the conventional cell
Cell: a = 9.235 Å, c = 5.329 Å
Pr ×6 at 0.0912 0.4039 0.7500
W ×2 at 0.6667 0.3333 0.7500
Cl ×6 at 0.7600 0.8090 0.2500
O ×12 at 0.4765 0.8391 0.0185
Volume 196.8 Å³ per formula unit, formation energy -3.164 eV/atom

### Rh2Re2O5
Space group P2/m (No. 10), 9 atoms in the conventional cell
Cell: a = 3.579 Å, b = 3.662 Å, c = 8.704 Å, β = 95.01 °
Re ×2 at 0.5074 0.5000 0.1394
Rh ×1 at 0.0000 0.0000 0.0000
Rh ×1 at 0.0000 0.5000 0.5000
O ×2 at 0.9600 0.5000 0.2681
O ×2 at 0.3876 0.0000 0.1873
O ×1 at 0.5000 0.5000 0.5000
Volume 113.6 Å³ per formula unit, formation energy -0.596 eV/atom